Relaxed crystal structures (computed, ±3 kJ/mol per atom)

LiEu2Cr2O8
Space group C2 (No. 5), 26 atoms in the conventional cell
Cell: a = 6.355 Å, b = 10.369 Å, c = 5.995 Å, β = 121.66 °
Li ×2 at 0.5000 0.3944 0.5000
Eu ×2 at 0.0000 0.3785 0.0000
Eu ×2 at 0.0000 0.6096 0.5000
Cr ×2 at 0.5000 0.6369 0.5000
Cr ×2 at 0.5000 0.3712 0.0000
O ×4 at 0.4252 0.2876 0.2082
O ×4 at 0.2524 0.5289 0.3358
O ×4 at 0.4227 0.7139 0.6909
O ×4 at 0.2271 0.4609 0.8215
Volume 168.1 Å³ per formula unit, formation energy -3223 kJ/mol

---

NdEuMnCrO6
Space group P1 (No. 1), 40 atoms in the conventional cell
Cell: a = 7.508 Å, b = 7.594 Å, c = 8.011 Å, α = 92.24 °, β = 90.54 °, γ = 90.03 °
Nd ×1 at 0.4994 0.0383 0.4794
Nd ×1 at 0.0004 0.4625 0.0204
Nd ×1 at 0.5004 0.0253 0.9689
Nd ×1 at 0.0002 0.9622 0.5201
Eu ×1 at 0.9996 0.4741 0.5338
Eu ×1 at 0.4993 0.5400 0.9780
Eu ×1 at 0.9996 0.9731 0.0333
Eu ×1 at 0.5006 0.5260 0.4668
Mn ×1 at 0.7501 0.7494 0.7497
Mn ×1 at 0.2503 0.2509 0.7504
Mn ×1 at 0.7500 0.2512 0.2500
Mn ×1 at 0.2504 0.7491 0.2498
Cr ×1 at 0.2497 0.2512 0.2502
Cr ×1 at 0.7498 0.7487 0.2496
Cr ×1 at 0.2498 0.7493 0.7497
Cr ×1 at 0.7500 0.2506 0.7504
O ×1 at 0.7020 0.9956 0.7002
O ×1 at 0.2955 0.0027 0.7001
O ×1 at 0.7980 0.0045 0.2981
O ×1 at 0.2050 0.9979 0.2998
O ×1 at 0.9959 0.8111 0.7822
O ×1 at 0.0035 0.7191 0.1909
O ×1 at 0.0034 0.2196 0.6895
O ×1 at 0.9958 0.3128 0.2835
O ×1 at 0.7016 0.7970 0.0129
O ×1 at 0.8010 0.1979 0.9866
O ×1 at 0.2964 0.7980 0.9889
O ×1 at 0.2009 0.1977 0.0116
O ×1 at 0.7988 0.5044 0.7990
O ×1 at 0.2045 0.4978 0.8002
O ×1 at 0.6999 0.4952 0.1975
O ×1 at 0.2975 0.5021 0.1969
O ×1 at 0.5040 0.6879 0.7187
O ×1 at 0.4967 0.7811 0.3098
O ×1 at 0.4969 0.2843 0.8121
O ×1 at 0.5039 0.1909 0.2205
O ×1 at 0.7988 0.6978 0.4863
O ×1 at 0.7003 0.3018 0.5138
O ×1 at 0.2025 0.6981 0.5107
O ×1 at 0.2975 0.3029 0.4893
Volume 114.1 Å³ per formula unit, formation energy -2869 kJ/mol

---

PrEuCrNbO6
Space group F-43m (No. 216), 40 atoms in the conventional cell
Cell: a = 7.833 Å
Pr ×4 at 0.7500 0.2500 0.7500
Eu ×4 at 0.7500 0.2500 0.2500
Nb ×4 at 0.0000 0.0000 0.5000
Cr ×4 at 0.0000 0.5000 0.5000
O ×24 at 0.7474 0.0000 0.5000
Volume 120.2 Å³ per formula unit, formation energy -2916 kJ/mol

---

SmEuCrNbO6
Space group F-43m (No. 216), 40 atoms in the conventional cell
Cell: a = 7.843 Å
Sm ×4 at 0.5000 0.0000 0.0000
Eu ×4 at 0.5000 0.5000 0.0000
Nb ×4 at 0.7500 0.7500 0.7500
Cr ×4 at 0.2500 0.7500 0.7500
O ×24 at 0.4992 0.7500 0.7500
Volume 120.6 Å³ per formula unit, formation energy -2959 kJ/mol

---

SrEuCrNbO6
Space group F-43m (No. 216), 40 atoms in the conventional cell
Cell: a = 7.851 Å
Sr ×4 at 0.0000 0.0000 0.5000
Eu ×4 at 0.0000 0.0000 0.0000
Nb ×4 at 0.7500 0.7500 0.2500
Cr ×4 at 0.2500 0.7500 0.2500
O ×24 at 0.9996 0.2500 0.2500
Volume 121.0 Å³ per formula unit, formation energy -2978 kJ/mol

---

EuCrO3
Space group Pm-3m (No. 221), 5 atoms in the conventional cell
Cell: a = 3.799 Å
Eu ×1 at 0.5000 0.5000 0.5000
Cr ×1 at 0.0000 0.0000 0.0000
O ×3 at 0.5000 0.0000 0.0000
Volume 54.8 Å³ per formula unit, formation energy -1354 kJ/mol

---

EuCrO4
Space group Fddd (No. 70), 48 atoms in the conventional cell, origin choice 2
Cell: a = 6.309 Å, b = 10.057 Å, c = 10.292 Å
Eu ×8 at 0.8750 0.8750 0.8750
Cr ×8 at 0.1250 0.6250 0.1250
O ×32 at 0.2014 0.9705 0.9602
Volume 81.6 Å³ per formula unit, formation energy -1488 kJ/mol

---

Eu2Cr2O5
Space group Cc (No. 9), 36 atoms in the conventional cell
Cell: a = 16.500 Å, b = 5.476 Å, c = 5.389 Å, β = 108.37 °
Eu ×4 at 0.1364 0.7572 0.3791
Eu ×4 at 0.8562 0.2317 0.5987
Cr ×4 at 0.7502 0.2507 0.9885
Cr ×4 at 0.9991 0.7081 0.7787
O ×4 at 0.7677 0.5033 0.7582
O ×4 at 0.2474 0.4963 0.7390
O ×4 at 0.1228 0.7790 0.8606
O ×4 at 0.8797 0.1956 0.0952
O ×4 at 0.9905 0.6629 0.1382
Volume 115.5 Å³ per formula unit, formation energy -2314 kJ/mol